Crystal structures (computed, machine-learned potential, ±0.05 eV/atom)

### VFeCoAs
Space group F-43m (No. 216), 16 atoms in the conventional cell
Cell: a = 5.761 Å
V ×4; neighbours 4 Co at 2.49 Å, 4 Fe at 2.49 Å, 6 As at 2.88 Å
Fe ×4; neighbours 4 V at 2.49 Å, 4 As at 2.49 Å, 6 Co at 2.88 Å
Co ×4; neighbours 4 As at 2.49 Å, 4 V at 2.49 Å, 6 Fe at 2.88 Å
As ×4; neighbours 4 Co at 2.49 Å, 4 Fe at 2.49 Å, 6 V at 2.88 Å
Volume 47.8 Å³ per formula unit, formation energy -0.085 eV/atom
Same arrangement of atoms: MnFeCoGa, MnNiPdSn, MnPdAgIn, LiMgAuSn

---

### KCo2HAs2O8
Space group P2/c (No. 13), 56 atoms in the conventional cell
Cell: a = 8.741 Å, b = 4.996 Å, c = 15.545 Å, β = 97.76 °
K ×2; neighbours 12 O at 2.78–3.38 Å
K ×2; neighbours 12 O at 2.82–3.45 Å
Co ×4; neighbours 6 O at 2.04–2.13 Å
Co ×4; neighbours 6 O at 2.06–2.11 Å
As ×4; neighbours 4 O at 1.68–1.71 Å
As ×4; neighbours 4 O at 1.66–1.71 Å
H ×4; neighbours 1 O at 1.02 Å
O ×4; neighbours 1 H at 1.02 Å, 1 As at 1.71 Å, 3 K at 2.82–3.22 Å
O ×4; neighbours 1 As at 1.68 Å, 2 Co at 2.09–2.13 Å, 1 K at 2.90 Å
O ×4; neighbours 1 As at 1.69 Å, 2 Co at 2.10 Å, 1 K at 2.93 Å
O ×4; neighbours 1 As at 1.68 Å, 2 Co at 2.06–2.08 Å, 1 K at 3.38 Å
O ×4; neighbours 1 As at 1.66 Å, 3 K at 2.78–3.29 Å
O ×4; neighbours 1 As at 1.71 Å, 2 Co at 2.09 Å, 1 K at 3.12 Å
O ×4; neighbours 1 As at 1.70 Å, 2 Co at 2.04–2.09 Å, 1 K at 3.23 Å
O ×4; neighbours 1 As at 1.70 Å, 2 Co at 2.06–2.08 Å, 1 K at 3.45 Å
Volume 168.2 Å³ per formula unit, formation energy -1.573 eV/atom

---

### SrCoHAsO5
Space group P2_12_12_1 (No. 19), 36 atoms in the conventional cell
Cell: a = 6.015 Å, b = 7.560 Å, c = 9.194 Å
Sr ×4; neighbours 8 O at 2.46–2.70 Å
Co ×4; neighbours 6 O at 1.96–2.23 Å
As ×4; neighbours 4 O at 1.68–1.71 Å
H ×4; neighbours 1 O at 0.97 Å
O ×4; neighbours 1 As at 1.71 Å, 2 Co at 2.14–2.23 Å, 1 Sr at 2.66 Å
O ×4; neighbours 1 As at 1.68 Å, 2 Sr at 2.57–2.66 Å
O ×4; neighbours 1 As at 1.69 Å, 1 Co at 2.18 Å, 2 Sr at 2.61–2.65 Å
O ×4; neighbours 1 As at 1.69 Å, 1 Co at 2.18 Å, 2 Sr at 2.54–2.70 Å
O ×4; neighbours 1 H at 0.97 Å, 2 Co at 1.96 Å, 1 Sr at 2.46 Å
Volume 104.5 Å³ per formula unit, formation energy -2.007 eV/atom

---

### HfCoAs
Space group Pnma (No. 62), 12 atoms in the conventional cell
Cell: a = 6.422 Å, b = 3.789 Å, c = 7.244 Å
Hf ×4; neighbours 6 As at 2.70–3.54 Å, 6 Co at 2.83–3.03 Å, 6 Hf at 3.29–3.79 Å
Co ×4; neighbours 4 As at 2.38–2.45 Å, 2 Co at 2.77 Å, 6 Hf at 2.83–3.03 Å
As ×4; neighbours 4 Co at 2.38–2.45 Å, 6 Hf at 2.70–3.54 Å
Volume 44.1 Å³ per formula unit, formation energy -0.944 eV/atom

---

### KCoMo3As3O18
Space group R3 (No. 146), 624 atoms in the conventional cell
Cell: a = 20.864 Å, c = 25.553 Å
Volume 401.4 Å³ per formula unit, formation energy -1.365 eV/atom

---

### LiCoAsO4
Space group Pnma (No. 62), 28 atoms in the conventional cell
Cell: a = 10.380 Å, b = 5.964 Å, c = 4.855 Å
Li ×4; neighbours 6 O at 2.10–2.21 Å
Co ×4; neighbours 6 O at 2.06–2.20 Å
As ×4; neighbours 4 O at 1.67–1.70 Å
O ×4; neighbours 1 As at 1.67 Å, 2 Li at 2.10 Å, 1 Co at 2.13 Å
O ×4; neighbours 1 As at 1.69 Å, 1 Co at 2.06 Å, 2 Li at 2.13 Å
O ×8; neighbours 1 As at 1.70 Å, 2 Co at 2.06–2.20 Å, 1 Li at 2.21 Å
Volume 75.1 Å³ per formula unit, formation energy -1.748 eV/atom

---

### Mg2Co12As7
Space group Pnma (No. 62), 84 atoms in the conventional cell
Cell: a = 12.009 Å, b = 3.641 Å, c = 24.743 Å
Mg ×4; neighbours 6 As at 2.80–2.87 Å, 10 Co at 2.86–3.38 Å
Mg ×4; neighbours 6 As at 2.81–2.84 Å, 11 Co at 2.92–3.48 Å
Co ×4; neighbours 4 As at 2.29–2.39 Å, 5 Co at 2.55–2.71 Å, 3 Mg at 2.86–3.27 Å
Co ×4; neighbours 4 As at 2.28–2.37 Å, 5 Co at 2.66–2.80 Å, 3 Mg at 2.92–3.14 Å
Co ×4; neighbours 4 As at 2.26–2.35 Å, 5 Co at 2.66–2.82 Å, 3 Mg at 3.06–3.09 Å
Co ×4; neighbours 4 As at 2.29–2.40 Å, 5 Co at 2.55–2.73 Å, 3 Mg at 2.88–3.17 Å
Co ×4; neighbours 5 As at 2.35–2.59 Å, 8 Co at 2.71–2.82 Å, 1 Mg at 3.45 Å
Co ×4; neighbours 4 As at 2.29–2.32 Å, 7 Co at 2.56–2.79 Å, 1 Mg at 3.06 Å
Co ×4; neighbours 5 As at 2.42–2.59 Å, 8 Co at 2.73–2.83 Å, 1 Mg at 3.48 Å
Co ×4; neighbours 4 As at 2.26–2.41 Å, 6 Co at 2.56–2.74 Å, 2 Mg at 3.06 Å
Co ×4; neighbours 5 As at 2.39–2.65 Å, 9 Co at 2.74–2.89 Å
Co ×4; neighbours 4 As at 2.30 Å, 7 Co at 2.55–2.81 Å, 1 Mg at 2.91 Å
Co ×4; neighbours 4 As at 2.24–2.33 Å, 6 Co at 2.60–2.87 Å, 2 Mg at 3.38 Å
Co ×4; neighbours 4 As at 2.29–2.32 Å, 7 Co at 2.55–2.83 Å, 1 Mg at 2.92 Å
As ×4; neighbours 7 Co at 2.26–2.59 Å, 2 Mg at 2.86 Å
As ×4; neighbours 7 Co at 2.26–2.59 Å, 2 Mg at 2.81 Å
As ×4; neighbours 9 Co at 2.29–2.50 Å
As ×4; neighbours 7 Co at 2.28–2.50 Å, 2 Mg at 2.84 Å
As ×4; neighbours 7 Co at 2.29–2.37 Å, 2 Mg at 2.80 Å
As ×4; neighbours 7 Co at 2.26–2.50 Å, 2 Mg at 2.83 Å
As ×4; neighbours 7 Co at 2.24–2.65 Å, 2 Mg at 2.87 Å
Volume 270.4 Å³ per formula unit, formation energy -0.322 eV/atom

---

### MgCoAsO5
Space group P2_12_12_1 (No. 19), 32 atoms in the conventional cell
Cell: a = 5.568 Å, b = 7.494 Å, c = 8.542 Å
Mg ×4; neighbours 5 O at 2.04–2.19 Å
Co ×4; neighbours 6 O at 1.79–2.14 Å
As ×4; neighbours 4 O at 1.67–1.69 Å
O ×4; neighbours 1 As at 1.69 Å, 2 Co at 1.98 Å
O ×4; neighbours 1 As at 1.69 Å, 2 Mg at 2.17–2.19 Å
O ×4; neighbours 1 As at 1.67 Å, 1 Mg at 2.04 Å, 1 Co at 2.14 Å
O ×4; neighbours 1 As at 1.67 Å, 1 Mg at 2.07 Å, 1 Co at 2.10 Å
O ×4; neighbours 2 Co at 1.79–1.84 Å, 1 Mg at 2.11 Å
Volume 89.1 Å³ per formula unit, formation energy -1.775 eV/atom